## Crystal structure (calculated, machine-learned potential, ±0.7 kcal/mol per atom)

### LiSr2V2Si4O14
Space group P1 (No. 1), 23 atoms in the conventional cell
Cell: a = 5.400 Å, b = 7.105 Å, c = 7.641 Å, α = 90.23 °, β = 109.67 °, γ = 90.77 °
Sr ×1 at 0.8007 0.2452 0.6103; neighbours 11 O at 2.63–2.98 Å
Sr ×1 at 0.2026 0.7496 0.4069; neighbours 11 O at 2.54–2.90 Å
Li ×1 at 0.6912 0.2756 0.0192; neighbours 5 O at 1.78–2.35 Å
V ×1 at 0.1387 0.2406 0.2272; neighbours 5 O at 1.78–2.11 Å
V ×1 at 0.8774 0.7482 0.7820; neighbours 5 O at 1.60–2.03 Å
Si ×1 at 0.5949 0.5258 0.2190; neighbours 4 O at 1.59–1.63 Å
Si ×1 at 0.3678 0.4796 0.7727; neighbours 4 O at 1.60–1.67 Å
Si ×1 at 0.3834 0.0238 0.7868; neighbours 4 O at 1.60–1.67 Å
Si ×1 at 0.6325 0.9753 0.2295; neighbours 4 O at 1.59–1.63 Å
O ×1 at 0.3628 0.2500 0.7263; neighbours 2 Si at 1.67 Å, 1 Li at 2.35 Å, 2 Sr at 2.79–2.86 Å
O ×1 at 0.6407 0.7493 0.2696; neighbours 2 Si at 1.63 Å, 2 Sr at 2.86–2.89 Å
O ×1 at 0.4756 0.4964 0.9953; neighbours 2 Si at 1.60–1.62 Å, 1 Li at 1.94 Å
O ×1 at 0.5136 0.0279 0.0107; neighbours 2 Si at 1.62 Å, 1 Li at 1.98 Å
O ×1 at 0.8673 0.4199 0.2840; neighbours 1 Si at 1.59 Å, 1 V at 2.11 Å, 1 Li at 2.17 Å, 2 Sr at 2.89–2.92 Å
O ×1 at 0.5820 0.5647 0.6909; neighbours 1 Si at 1.60 Å, 1 V at 1.98 Å, 2 Sr at 2.73–2.78 Å
O ×1 at 0.0940 0.9351 0.7033; neighbours 1 Si at 1.60 Å, 1 V at 1.98 Å, 2 Sr at 2.69–2.85 Å
O ×1 at 0.4443 0.0620 0.3295; neighbours 1 Si at 1.59 Å, 1 V at 2.03 Å, 2 Sr at 2.67–2.73 Å
O ×1 at 0.9904 0.7436 0.0046; neighbours 1 V at 1.60 Å, 1 Sr at 2.90 Å
O ×1 at 0.9948 0.2443 0.9806; neighbours 1 Li at 1.78 Å, 1 V at 1.78 Å, 1 Sr at 2.67 Å
O ×1 at 0.5891 0.9343 0.7009; neighbours 1 Si at 1.60 Å, 1 V at 1.99 Å, 2 Sr at 2.67–2.81 Å
O ×1 at 0.9324 0.0455 0.3121; neighbours 1 Si at 1.60 Å, 1 V at 2.01 Å, 2 Sr at 2.54–2.97 Å
O ×1 at 0.3915 0.4528 0.3151; neighbours 1 Si at 1.60 Å, 1 V at 1.98 Å, 2 Sr at 2.55–2.98 Å
O ×1 at 0.0781 0.5605 0.6818; neighbours 1 Si at 1.60 Å, 1 V at 2.03 Å, 2 Sr at 2.63–2.76 Å
Volume 276.0 Å³ per formula unit, formation energy −1593 kcal/mol